Crystal structures (calculated, from a machine-learned potential, ±0.03 eV per atom)

Sr4LaTi5O15
Space group C2/m (No. 12), 50 atoms in the conventional cell
Cell: a = 16.527 Å, b = 5.510 Å, c = 6.747 Å, β = 105.78 °
Sr ×4 at 0.1004 0.5000 0.9009; neighbours 12 O at 2.74–2.79 Å
Sr ×4 at 0.2003 0.0000 0.2999; neighbours 12 O at 2.73–2.81 Å
La ×2 at 0.5000 0.5000 0.5000; neighbours 12 O at 2.70–2.76 Å
Ti ×4 at 0.2006 0.0000 0.8022; neighbours 6 O at 1.94–1.96 Å
Ti ×4 at 0.3991 0.0000 0.5993; neighbours 6 O at 1.93–1.96 Å
Ti ×2 at 0.0000 0.0000 0.0000; neighbours 6 O at 1.94 Å
O ×8 at 0.1465 0.2464 0.5995; neighbours 2 Ti at 1.94–1.96 Å, 1 La at 2.70 Å, 3 Sr at 2.74–2.81 Å
O ×4 at 0.2500 0.7500 0.0000; neighbours 2 Ti at 1.94 Å, 4 Sr at 2.75 Å
O ×8 at 0.4511 0.7469 0.7955; neighbours 2 Ti at 1.95 Å, 1 La at 2.71 Å, 3 Sr at 2.75–2.79 Å
O ×4 at 0.2993 0.0000 0.6962; neighbours 2 Ti at 1.93–1.95 Å, 4 Sr at 2.73–2.77 Å
O ×4 at 0.4013 0.5000 0.1034; neighbours 2 Ti at 1.94–1.96 Å, 1 La at 2.73 Å, 3 Sr at 2.76–2.78 Å
O ×2 at 0.0000 0.5000 0.5000; neighbours 2 Ti at 1.96 Å, 2 La at 2.76 Å, 2 Sr at 2.76 Å
Volume 295.6 Å³ per formula unit, formation energy -87.56 eV per formula unit

Sr2La3Ti2O10
Space group P1 (No. 1), 34 atoms in the conventional cell
Cell: a = 5.594 Å, b = 6.812 Å, c = 12.256 Å, α = 85.52 °, β = 89.94 °, γ = 89.81 °
Sr ×1 at 0.2492 0.3190 0.5456; neighbours 9 O at 2.50–2.85 Å
Sr ×1 at 0.7500 0.6893 0.4530; neighbours 9 O at 2.50–2.86 Å
Sr ×1 at 0.2525 0.8232 0.6555; neighbours 9 O at 2.47–2.95 Å
Sr ×1 at 0.7468 0.1818 0.3434; neighbours 9 O at 2.49–2.91 Å
La ×1 at 0.2466 0.5802 0.9399; neighbours 9 O at 2.31–3.24 Å
La ×1 at 0.7619 0.4096 0.0616; neighbours 9 O at 2.36–3.28 Å
La ×1 at 0.2412 0.5632 0.2550; neighbours 9 O at 2.33–2.99 Å
La ×1 at 0.7609 0.4443 0.7432; neighbours 9 O at 2.31–3.02 Å
La ×1 at 0.2595 0.0397 0.0835; neighbours 10 O at 2.30–3.19 Å
La ×1 at 0.7442 0.9576 0.8801; neighbours 11 O at 2.30–3.26 Å
Ti ×1 at 0.2502 0.9507 0.3928; neighbours 6 O at 1.97–2.06 Å
Ti ×1 at 0.7496 0.0584 0.6020; neighbours 6 O at 1.88–2.04 Å
Ti ×1 at 0.2515 0.1950 0.8155; neighbours 6 O at 1.94–2.11 Å
Ti ×1 at 0.7479 0.8128 0.1841; neighbours 6 O at 1.91–2.10 Å
O ×1 at 0.2391 0.6610 0.4558; neighbours 1 Ti at 2.06 Å, 4 Sr at 2.50–2.86 Å, 1 La at 2.60 Å
O ×1 at 0.7544 0.3484 0.5458; neighbours 1 Ti at 2.04 Å, 4 Sr at 2.50–2.83 Å, 1 La at 2.56 Å
O ×1 at 0.2228 0.4844 0.7426; neighbours 1 Ti at 2.11 Å, 2 Sr at 2.47–2.75 Å, 3 La at 2.56–3.02 Å
O ×1 at 0.7731 0.5245 0.2578; neighbours 1 Ti at 2.10 Å, 2 Sr at 2.49–2.72 Å, 3 La at 2.59–2.99 Å
O ×1 at 0.2631 0.2335 0.3469; neighbours 1 Ti at 1.97 Å, 1 La at 2.44 Å, 3 Sr at 2.55–2.91 Å
O ×1 at 0.7283 0.7758 0.6631; neighbours 1 Ti at 2.01 Å, 2 La at 2.40–3.02 Å, 3 Sr at 2.68–2.95 Å
O ×1 at 0.1872 0.3655 0.1099; neighbours 5 La at 2.30–3.28 Å
O ×1 at 0.8159 0.6239 0.8937; neighbours 5 La at 2.30–3.24 Å
O ×1 at 0.3060 0.9088 0.8841; neighbours 1 Ti at 2.08 Å, 4 La at 2.31–3.16 Å, 1 Sr at 2.92 Å
O ×1 at 0.6986 0.0767 0.1226; neighbours 1 Ti at 1.91 Å, 4 La at 2.36–3.19 Å, 1 Sr at 2.87 Å
O ×1 at 0.9846 0.1104 0.7163; neighbours 2 Ti at 1.98–2.04 Å, 2 La at 2.57–2.63 Å, 2 Sr at 2.61–2.85 Å
O ×1 at 0.9977 0.8872 0.2824; neighbours 2 Ti at 1.94–2.03 Å, 2 Sr at 2.60–2.77 Å, 2 La at 2.63–2.96 Å
O ×1 at 0.4983 0.8637 0.2888; neighbours 2 Ti at 1.94–2.00 Å, 2 La at 2.57–3.01 Å, 2 Sr at 2.66–2.71 Å
O ×1 at 0.5073 0.1376 0.7119; neighbours 2 Ti at 1.97–2.01 Å, 2 La at 2.58–2.67 Å, 2 Sr at 2.71 Å
O ×1 at 0.0067 0.2236 0.9257; neighbours 1 Ti at 1.94 Å, 5 La at 2.44–2.94 Å
O ×1 at 0.9973 0.7554 0.0815; neighbours 1 Ti at 1.94 Å, 5 La at 2.44–3.07 Å
O ×1 at 0.5047 0.7065 0.0890; neighbours 1 Ti at 1.97 Å, 5 La at 2.52–3.26 Å
O ×1 at 0.5053 0.2809 0.9216; neighbours 1 Ti at 2.04 Å, 5 La at 2.45–2.83 Å
O ×1 at 0.9943 0.0038 0.5029; neighbours 2 Ti at 1.88–2.02 Å, 4 Sr at 2.59–2.67 Å
O ×1 at 0.5032 0.0038 0.5026; neighbours 2 Ti at 1.90–2.01 Å, 4 Sr at 2.58–2.66 Å
Volume 232.8 Å³ per formula unit, formation energy -59.44 eV per formula unit